Relaxed crystal structures (computed, machine-learned potential, ±0.05 eV per atom)

### Cs3V2Cl9
Space group P6_3/mmc (No. 194), 28 atoms in the conventional cell
Cell: a = 7.146 Å, c = 17.767 Å
Cs ×2 at 0.0000 0.0000 0.7500
Cs ×4 at 0.6667 0.3333 0.9230
V ×4 at 0.6667 0.3333 0.1590
Cl ×6 at 0.4849 0.9698 0.7500
Cl ×12 at 0.1753 0.3506 0.9091
Volume 392.8 Å³ per formula unit, formation energy -27.51 eV per formula unit
Same arrangement of atoms: Cs3Cr2I9, Cs3Sc2Br9, Rb3V2Br9, Cs3Fe2Cl9

### MgTi6H4O14
Space group P1 (No. 1), 25 atoms in the conventional cell
Cell: a = 3.895 Å, b = 7.539 Å, c = 9.342 Å, α = 101.55 °, β = 90.11 °, γ = 93.57 °
Mg ×1 at 0.7577 0.2166 0.0388
Ti ×1 at 0.8138 0.5580 0.7842
Ti ×1 at 0.2963 0.4693 0.2244
Ti ×1 at 0.8227 0.6642 0.4922
Ti ×1 at 0.2870 0.3387 0.5145
Ti ×1 at 0.8257 0.7197 0.1782
Ti ×1 at 0.2815 0.2985 0.8180
H ×1 at 0.1061 0.9702 0.0730
H ×1 at 0.0666 0.0862 0.2317
H ×1 at 0.5923 0.8712 0.9305
H ×1 at 0.6136 0.9498 0.7953
O ×1 at 0.8159 0.6929 0.9612
O ×1 at 0.2719 0.2995 0.0388
O ×1 at 0.8304 0.7661 0.6747
O ×1 at 0.2753 0.2434 0.3270
O ×1 at 0.8377 0.8262 0.3729
O ×1 at 0.2667 0.1691 0.6320
O ×1 at 0.9321 0.0095 0.1447
O ×1 at 0.5441 0.9835 0.8973
O ×1 at 0.7823 0.3135 0.8468
O ×1 at 0.3229 0.7047 0.1638
O ×1 at 0.7941 0.4147 0.5477
O ×1 at 0.3127 0.5851 0.4439
O ×1 at 0.7948 0.4656 0.2184
O ×1 at 0.3071 0.5211 0.7446
Volume 268.2 Å³ per formula unit, formation energy -65.22 eV per formula unit

### Mg14CeMo
Space group P-6m2 (No. 187), 16 atoms in the conventional cell
Cell: a = 6.444 Å, c = 10.115 Å
Ce ×1 at 0.6667 0.3333 0.0000
Mg ×3 at 0.6855 0.8427 0.0000
Mg ×3 at 0.6594 0.8297 0.5000
Mg ×6 at 0.8288 0.1712 0.2682
Mg ×2 at 0.3333 0.6667 0.2330
Mo ×1 at 0.6667 0.3333 0.5000
Volume 363.7 Å³ per formula unit, formation energy 2.33 eV per formula unit
Same arrangement of atoms: LiCaMg14, Mg14VMn, Mg14ZrZn, SrMg14Cr

### NdPdSn
Space group P-62m (No. 189), 9 atoms in the conventional cell
Cell: a = 7.506 Å, c = 4.081 Å
Nd ×3 at 0.0000 0.5881 0.0000
Sn ×3 at 0.7477 0.7477 0.5000
Pd ×2 at 0.6667 0.3333 0.5000
Pd ×1 at 0.0000 0.0000 0.0000
Volume 66.4 Å³ per formula unit, formation energy -3.17 eV per formula unit
Same arrangement of atoms: MgDyPd, UIrSn, LaPdIn, MgPrAg